Crystal structures (computed, ±5 kJ/mol per atom)

### CrMoB4
Space group Immm (No. 71), 12 atoms in the conventional cell
Cell: a = 2.997 Å, b = 5.199 Å, c = 6.409 Å
Cr ×2 at 0.5000 0.5000 0.5000; neighbours 12 B at 2.35–2.37 Å, 2 Cr at 3.00 Å, 6 Mo at 3.00–3.20 Å
B ×8 at 0.5000 0.8338 0.2471; neighbours 3 B at 1.73 Å, 3 Cr at 2.35–2.37 Å, 3 Mo at 2.35–2.37 Å
Mo ×2 at 0.0000 0.0000 0.5000; neighbours 12 B at 2.35–2.37 Å, 2 Mo at 3.00 Å, 6 Cr at 3.00–3.20 Å
Volume 49.9 Å³ per formula unit, formation energy -172 kJ/mol

### Na3CrBPO7
Space group P2_1/m (No. 11), 26 atoms in the conventional cell
Cell: a = 5.181 Å, b = 6.454 Å, c = 8.790 Å, β = 91.79 °
Na ×2 at 0.7366 0.2500 0.5725; neighbours 6 O at 2.30–2.82 Å
Na ×4 at 0.2505 0.0050 0.7566; neighbours 7 O at 2.22–2.88 Å
Cr ×2 at 0.7214 0.7500 0.8350; neighbours 6 O at 1.93–2.03 Å
B ×2 at 0.7758 0.7500 0.5679; neighbours 3 O at 1.33–1.40 Å
P ×2 at 0.7806 0.2500 0.9222; neighbours 4 O at 1.52–1.54 Å
O ×2 at 0.1926 0.2500 0.5818; neighbours 1 B at 1.33 Å, 4 Na at 2.22–2.82 Å
O ×2 at 0.5377 0.7500 0.6384; neighbours 1 B at 1.40 Å, 1 Cr at 1.95 Å, 3 Na at 2.30–2.47 Å
O ×2 at 0.9757 0.7500 0.6785; neighbours 1 B at 1.40 Å, 1 Cr at 1.93 Å, 3 Na at 2.27–2.70 Å
O ×2 at 0.0718 0.2500 0.9651; neighbours 1 P at 1.54 Å, 1 Cr at 2.03 Å, 2 Na at 2.61 Å
O ×2 at 0.3757 0.7500 0.9338; neighbours 1 P at 1.52 Å, 1 Cr at 2.01 Å, 2 Na at 2.34 Å
O ×4 at 0.7142 0.0611 0.8219; neighbours 1 P at 1.54 Å, 1 Cr at 2.01 Å, 3 Na at 2.48–2.88 Å
Volume 146.9 Å³ per formula unit, formation energy -3130 kJ/mol

### Na3CrBSiO7
Space group P2_1/m (No. 11), 26 atoms in the conventional cell
Cell: a = 5.206 Å, b = 6.359 Å, c = 8.796 Å, β = 91.93 °
Na ×2 at 0.2722 0.2500 0.4184; neighbours 6 O at 2.28–2.88 Å
Na ×4 at 0.7557 0.0106 0.2372; neighbours 7 O at 2.23–2.84 Å
Cr ×2 at 0.7117 0.2500 0.8319; neighbours 6 O at 1.87–1.96 Å
Si ×2 at 0.2173 0.2500 0.0721; neighbours 4 O at 1.62–1.63 Å
B ×2 at 0.2232 0.7500 0.4335; neighbours 3 O at 1.32–1.41 Å
O ×2 at 0.8238 0.2500 0.4194; neighbours 1 B at 1.32 Å, 4 Na at 2.23–2.87 Å
O ×2 at 0.4633 0.7500 0.3691; neighbours 1 B at 1.39 Å, 1 Cr at 1.96 Å, 3 Na at 2.28–2.56 Å
O ×2 at 0.0326 0.7500 0.3151; neighbours 1 B at 1.41 Å, 1 Cr at 1.89 Å, 3 Na at 2.29–2.88 Å
O ×2 at 0.9138 0.2500 0.0243; neighbours 1 Si at 1.62 Å, 1 Cr at 1.96 Å, 2 Na at 2.57 Å
O ×2 at 0.6065 0.7500 0.0756; neighbours 1 Si at 1.62 Å, 1 Cr at 1.87 Å, 2 Na at 2.30 Å
O ×4 at 0.2881 0.0488 0.1809; neighbours 1 Si at 1.63 Å, 1 Cr at 1.90 Å, 3 Na at 2.45–2.84 Å
Volume 145.5 Å³ per formula unit, formation energy -3067 kJ/mol

### Nb5CrRu10B4
Space group P4/m (No. 83), 20 atoms in the conventional cell
Cell: a = 9.318 Å, c = 2.965 Å
Nb ×4 at 0.6751 0.8213 0.0000; neighbours 3 B at 2.65–2.88 Å, 10 Ru at 2.76–2.94 Å, 3 Nb at 2.96–3.46 Å, 1 Cr at 3.41 Å
Nb ×1 at 0.0000 0.0000 0.0000; neighbours 8 Ru at 2.61 Å, 6 Nb at 2.96–3.46 Å
Cr ×1 at 0.5000 0.5000 0.0000; neighbours 8 Ru at 2.56 Å, 2 Cr at 2.96 Å, 4 Nb at 3.41 Å
B ×4 at 0.8744 0.6191 0.0000; neighbours 6 Ru at 2.16–2.19 Å, 3 Nb at 2.65–2.88 Å
Ru ×4 at 0.7135 0.5684 0.5000; neighbours 2 B at 2.16 Å, 2 Cr at 2.56 Å, 6 Ru at 2.74–2.96 Å, 4 Nb at 2.81–2.89 Å
Ru ×4 at 0.7809 0.0721 0.5000; neighbours 2 B at 2.17 Å, 6 Nb at 2.61–2.94 Å, 6 Ru at 2.70–3.04 Å
Ru ×2 at 0.0000 0.5000 0.5000; neighbours 4 B at 2.19 Å, 6 Ru at 2.70–2.96 Å, 4 Nb at 2.76 Å
Volume 257.4 Å³ per formula unit, formation energy -829 kJ/mol

### NdCr2B6
Space group Immm (No. 71), 18 atoms in the conventional cell
Cell: a = 3.089 Å, b = 6.550 Å, c = 8.319 Å
Nd ×2 at 0.5000 0.0000 0.5000; neighbours 16 B at 2.82–2.96 Å, 2 Nd at 3.09 Å, 8 Cr at 3.26–3.52 Å
Cr ×4 at 0.0000 0.0000 0.8453; neighbours 10 B at 2.12–2.22 Å, 3 Cr at 2.57–3.09 Å, 4 Nd at 3.26–3.52 Å
B ×4 at 0.0000 0.6405 0.5000; neighbours 3 B at 1.75–1.84 Å, 4 Cr at 2.21 Å, 2 Nd at 2.82 Å
B ×8 at 0.0000 0.7368 0.6968; neighbours 3 B at 1.75–1.79 Å, 3 Cr at 2.12–2.22 Å, 3 Nd at 2.84–2.96 Å
Volume 84.1 Å³ per formula unit, formation energy -484 kJ/mol

### NdCrB4
Space group Pbam (No. 55), 24 atoms in the conventional cell
Cell: a = 6.007 Å, b = 11.622 Å, c = 3.526 Å
Nd ×4 at 0.1228 0.3489 0.0000; neighbours 14 B at 2.67–2.79 Å, 4 Cr at 3.09–3.13 Å, 5 Nd at 3.53–3.81 Å
Cr ×4 at 0.1208 0.0794 0.0000; neighbours 10 B at 2.28–2.35 Å, 1 Cr at 2.35 Å, 4 Nd at 3.09–3.13 Å
B ×4 at 0.2771 0.1827 0.5000; neighbours 3 B at 1.81–1.90 Å, 2 Cr at 2.33 Å, 4 Nd at 2.75–2.77 Å
B ×4 at 0.3595 0.0329 0.5000; neighbours 3 B at 1.74–1.85 Å, 2 Cr at 2.34 Å, 4 Nd at 2.74–2.77 Å
B ×4 at 0.3877 0.4541 0.5000; neighbours 3 B at 1.72–1.75 Å, 4 Cr at 2.28 Å, 2 Nd at 2.67 Å
B ×4 at 0.4748 0.3106 0.5000; neighbours 3 B at 1.75–1.90 Å, 2 Cr at 2.35 Å, 4 Nd at 2.71–2.79 Å
Volume 61.5 Å³ per formula unit, formation energy -347 kJ/mol

### Cr2Ni3B6
Space group Amm2 (No. 38), 22 atoms in the conventional cell
Cell: a = 2.971 Å, b = 2.949 Å, c = 20.024 Å
Cr ×2 at 0.0000 0.0000 0.9994; neighbours 12 B at 2.26–2.34 Å, 6 Cr at 2.77–2.97 Å, 2 Ni at 2.80 Å
Cr ×2 at 0.0000 0.0000 0.6166; neighbours 7 B at 2.11–2.18 Å, 4 Ni at 2.66 Å, 6 Cr at 2.77–2.97 Å
Ni ×2 at 0.0000 0.5000 0.8805; neighbours 7 B at 2.10–2.18 Å, 8 Ni at 2.58–2.97 Å, 2 Cr at 2.80 Å
Ni ×2 at 0.5000 0.0000 0.8056; neighbours 7 B at 2.10–2.18 Å, 10 Ni at 2.58–2.97 Å
Ni ×2 at 0.5000 0.5000 0.6989; neighbours 7 B at 2.14–2.18 Å, 6 Ni at 2.60–2.97 Å, 4 Cr at 2.66 Å
B ×2 at 0.5000 0.0000 0.5421; neighbours 3 B at 1.73–1.76 Å, 6 Cr at 2.11–2.26 Å
B ×2 at 0.5000 0.5000 0.9555; neighbours 3 B at 1.73 Å, 2 Ni at 2.11 Å, 4 Cr at 2.27 Å
B ×2 at 0.0000 0.0000 0.7257; neighbours 2 B at 1.78 Å, 6 Ni at 2.16–2.18 Å, 1 Cr at 2.18 Å
B ×2 at 0.0000 0.5000 0.7755; neighbours 2 B at 1.78 Å, 7 Ni at 2.10–2.18 Å
B ×2 at 0.5000 0.0000 0.9104; neighbours 2 B at 1.73 Å, 5 Ni at 2.10–2.18 Å, 2 Cr at 2.32 Å
B ×2 at 0.5000 0.5000 0.5900; neighbours 2 B at 1.76 Å, 6 Cr at 2.16–2.34 Å, 1 Ni at 2.18 Å
Volume 87.7 Å³ per formula unit, formation energy -320 kJ/mol

### Ni2CrBO5
Space group Pbam (No. 55), 36 atoms in the conventional cell
Cell: a = 9.176 Å, b = 12.069 Å, c = 2.970 Å
Cr ×4 at 0.2407 0.8869 0.0000; neighbours 6 O at 1.95–2.03 Å
Ni ×2 at 0.0000 0.0000 0.5000; neighbours 6 O at 2.00–2.10 Å
Ni ×4 at 0.9992 0.7187 0.5000; neighbours 6 O at 1.95–2.11 Å
Ni ×2 at 0.0000 0.5000 0.0000; neighbours 6 O at 2.03–2.07 Å
B ×4 at 0.2706 0.6395 0.0000; neighbours 3 O at 1.37–1.39 Å
O ×4 at 0.1093 0.8568 0.5000; neighbours 2 Cr at 1.95 Å, 2 Ni at 1.95–2.00 Å
O ×4 at 0.1214 0.6407 0.0000; neighbours 1 B at 1.37 Å, 3 Ni at 2.03–2.09 Å
O ×4 at 0.3809 0.9229 0.5000; neighbours 2 Cr at 2.01 Å, 3 Ni at 2.02–2.07 Å
O ×4 at 0.3452 0.7387 0.0000; neighbours 1 B at 1.38 Å, 1 Cr at 2.03 Å, 2 Ni at 2.11 Å
O ×4 at 0.3477 0.5408 0.0000; neighbours 1 B at 1.39 Å, 1 Cr at 2.03 Å, 2 Ni at 2.10 Å
Volume 82.2 Å³ per formula unit, formation energy -1757 kJ/mol


Crystal structures (±0.03 eV/atom)

### Cr2BP3O12
Space group P6_3/m (No. 176), 36 atoms in the conventional cell
Cell: a = 7.910 Å, c = 7.341 Å
Cr ×4 at 0.3333 0.6667 0.0592; neighbours 6 O at 1.92–2.03 Å
B ×2 at 0.0000 0.0000 0.2500; neighbours 3 O at 1.35 Å
P ×6 at 0.0501 0.3642 0.7500; neighbours 4 O at 1.50–1.58 Å
O ×6 at 0.8072 0.9411 0.2500; neighbours 1 B at 1.35 Å, 1 P at 1.58 Å
O ×12 at 0.8330 0.5648 0.4224; neighbours 1 P at 1.50 Å, 1 Cr at 1.92 Å
O ×6 at 0.5257 0.1236 0.7500; neighbours 1 P at 1.55 Å, 2 Cr at 2.03 Å
Volume 198.9 Å³ per formula unit, formation energy -2.525 eV/atom

---

### PbCrBO4
Space group Pnma (No. 62), 28 atoms in the conventional cell
Cell: a = 6.996 Å, b = 5.916 Å, c = 8.077 Å
Cr ×4 at 0.5000 0.5000 0.5000; neighbours 6 O at 1.93–2.03 Å
B ×4 at 0.7760 0.7500 0.2653; neighbours 3 O at 1.38 Å
Pb ×4 at 0.5661 0.7500 0.8645; neighbours 4 O at 2.29–2.35 Å
O ×8 at 0.3303 0.5483 0.3053; neighbours 1 B at 1.38 Å, 1 Cr at 1.99 Å, 1 Pb at 2.35 Å
O ×4 at 0.1694 0.7500 0.0905; neighbours 1 B at 1.38 Å, 2 Cr at 2.03 Å
O ×4 at 0.8950 0.7500 0.8769; neighbours 2 Cr at 1.93 Å, 2 Pb at 2.29 Å
Volume 83.6 Å³ per formula unit, formation energy -2.194 eV/atom

---

### Pb6CrB2O12
Space group Cmcm (No. 63), 84 atoms in the conventional cell
Cell: a = 18.073 Å, b = 6.259 Å, c = 11.680 Å
Cr ×4 at 0.0000 0.7583 0.7500; neighbours 4 O at 1.65–1.67 Å
B ×8 at 0.2538 0.5000 0.5000; neighbours 3 O at 1.37–1.39 Å
Pb ×16 at 0.1040 0.2629 0.9062; neighbours 5 O at 2.16–2.94 Å
Pb ×8 at 0.2056 0.7997 0.7500; neighbours 7 O at 2.33–2.87 Å
O ×16 at 0.2164 0.5587 0.4027; neighbours 1 B at 1.37 Å, 3 Pb at 2.32–2.87 Å
O ×8 at 0.3307 0.5000 0.5000; neighbours 1 B at 1.39 Å, 2 Pb at 2.30 Å
O ×8 at 0.1515 0.1377 0.7500; neighbours 4 Pb at 2.16–2.77 Å
O ×8 at 0.0743 0.5992 0.7500; neighbours 1 Cr at 1.67 Å, 3 Pb at 2.68–2.84 Å
O ×8 at 0.5000 0.5894 0.3653; neighbours 1 Cr at 1.65 Å, 2 Pb at 2.94 Å
Volume 330.3 Å³ per formula unit, formation energy -1.673 eV/atom

---

### YCrB2O6
Space group R-3 (No. 148), 30 atoms in the conventional cell
Cell: a = 4.752 Å, c = 15.423 Å
Y ×3 at 0.3333 0.6667 0.6667; neighbours 6 O at 2.28 Å
Cr ×3 at 0.0000 0.0000 0.5000; neighbours 6 O at 1.99 Å
B ×6 at 0.6667 0.3333 0.5728; neighbours 3 O at 1.37 Å
O ×18 at 0.9393 0.3028 0.5761; neighbours 1 B at 1.37 Å, 1 Cr at 1.99 Å, 1 Y at 2.28 Å
Volume 100.5 Å³ per formula unit, formation energy -3.020 eV/atom